Crystal structures (computed, machine-learned potential, ±1.5 kcal/mol per atom)

PuH18C3S3O18F9
Space group P6_3/m (No. 176), 104 atoms in the conventional cell
Cell: a = 13.839 Å, c = 7.261 Å
Pu ×2 at 0.6667 0.3333 0.2500; neighbours 9 O at 2.48–2.55 Å
H ×12 at 0.4534 0.3563 0.1424; neighbours 1 O at 0.97 Å
H ×12 at 0.5055 0.2289 0.9202; neighbours 1 O at 0.97 Å
H ×12 at 0.4937 0.1286 0.0330; neighbours 1 O at 0.97 Å
C ×6 at 0.2260 0.2257 0.7500; neighbours 3 F at 1.32 Å, 1 S at 1.83 Å
S ×6 at 0.3772 0.3200 0.7500; neighbours 3 O at 1.45 Å, 1 C at 1.83 Å
O ×6 at 0.4912 0.3498 0.2500; neighbours 2 H at 0.97 Å, 1 Pu at 2.55 Å
O ×12 at 0.5451 0.2065 0.0048; neighbours 2 H at 0.97 Å, 1 Pu at 2.48 Å
O ×12 at 0.3985 0.3837 0.9180; neighbours 1 S at 1.45 Å
O ×6 at 0.4223 0.2455 0.7500; neighbours 1 S at 1.45 Å
F ×12 at 0.1957 0.1617 0.8985; neighbours 1 C at 1.32 Å
F ×6 at 0.1747 0.2852 0.7500; neighbours 1 C at 1.33 Å
Volume 602.1 Å³ per formula unit, formation energy -1754 kcal/mol

---

CH9F3O7S
Space group P2_1/c (No. 14), 84 atoms in the conventional cell
Cell: a = 7.592 Å, b = 8.540 Å, c = 12.724 Å, β = 91.42 °
H ×4 at 0.1417 0.8586 0.9518; neighbours 1 O at 1.03 Å
H ×4 at 0.9526 0.8630 0.8810; neighbours 1 O at 1.01 Å
H ×4 at 0.9546 0.7973 0.0065; neighbours 1 O at 1.02 Å
H ×4 at 0.3836 0.9260 0.9092; neighbours 1 O at 0.97 Å
H ×4 at 0.3847 0.8738 0.0257; neighbours 1 O at 0.97 Å
H ×4 at 0.7247 0.9228 0.7868; neighbours 1 O at 0.97 Å
H ×4 at 0.8633 0.0522 0.7797; neighbours 1 O at 0.97 Å
H ×4 at 0.7421 0.7161 0.6128; neighbours 1 O at 0.97 Å
H ×4 at 0.9044 0.7989 0.6617; neighbours 1 O at 0.97 Å
C ×4 at 0.3225 0.0085 0.6210; neighbours 3 F at 1.33 Å, 1 S at 1.83 Å
S ×4 at 0.3881 0.8351 0.6967; neighbours 3 O at 1.44 Å, 1 C at 1.83 Å
O ×4 at 0.4932 0.7454 0.6247; neighbours 1 S at 1.45 Å
O ×4 at 0.4896 0.8993 0.7847; neighbours 1 S at 1.45 Å
O ×4 at 0.2229 0.7656 0.7239; neighbours 1 S at 1.44 Å
O ×4 at 0.0212 0.8070 0.9385; neighbours 3 H at 1.01–1.03 Å
O ×4 at 0.3166 0.9326 0.9733; neighbours 2 H at 0.97 Å
O ×4 at 0.8515 0.9394 0.7847; neighbours 2 H at 0.97 Å
O ×4 at 0.8697 0.7166 0.6129; neighbours 2 H at 0.97 Å
F ×4 at 0.4628 0.0889 0.5923; neighbours 1 C at 1.33 Å
F ×4 at 0.2229 0.1010 0.6789; neighbours 1 C at 1.33 Å
F ×4 at 0.2300 0.9665 0.5356; neighbours 1 C at 1.33 Å
Volume 206.2 Å³ per formula unit, formation energy -617 kcal/mol

---

CH11F3O8S
Space group P-1 (No. 2), 48 atoms in the conventional cell
Cell: a = 7.761 Å, b = 7.974 Å, c = 8.195 Å, α = 101.27 °, β = 95.27 °, γ = 110.76 °
H ×2 at 0.0934 0.7534 0.6765; neighbours 1 O at 1.00 Å
H ×2 at 0.1265 0.7540 0.8767; neighbours 1 O at 1.03 Å
H ×2 at 0.9350 0.5935 0.7458; neighbours 1 O at 1.01 Å
H ×2 at 0.2495 0.7214 0.0971; neighbours 1 O at 0.97 Å
H ×2 at 0.3291 0.9252 0.0856; neighbours 1 O at 0.98 Å
H ×2 at 0.3361 0.5804 0.2740; neighbours 1 O at 0.98 Å
H ×2 at 0.2270 0.6836 0.3767; neighbours 1 O at 0.98 Å
H ×2 at 0.3715 0.8587 0.6388; neighbours 1 O at 0.98 Å
H ×2 at 0.2663 0.9666 0.5593; neighbours 1 O at 0.97 Å
H ×2 at 0.6406 0.8367 0.6738; neighbours 1 O at 0.97 Å
H ×2 at 0.5258 0.7471 0.7985; neighbours 1 O at 0.97 Å
C ×2 at 0.8336 0.7518 0.1855; neighbours 3 F at 1.33 Å, 1 S at 1.83 Å
S ×2 at 0.7168 0.6468 0.3453; neighbours 3 O at 1.43–1.45 Å, 1 C at 1.83 Å
O ×2 at 0.8341 0.5619 0.4093; neighbours 1 S at 1.43 Å
O ×2 at 0.5342 0.5196 0.2511; neighbours 1 S at 1.45 Å
O ×2 at 0.7099 0.8050 0.4634; neighbours 1 S at 1.45 Å
O ×2 at 0.0261 0.7266 0.7724; neighbours 3 H at 1.00–1.03 Å
O ×2 at 0.2801 0.7981 0.0165; neighbours 2 H at 0.97 Å
O ×2 at 0.2193 0.6010 0.2682; neighbours 2 H at 0.98 Å
O ×2 at 0.2551 0.8436 0.5685; neighbours 2 H at 0.97 Å
O ×2 at 0.5694 0.8606 0.7608; neighbours 2 H at 0.97 Å
F ×2 at 0.7351 0.8331 0.1137; neighbours 1 C at 1.33 Å
F ×2 at 0.0025 0.8787 0.2558; neighbours 1 C at 1.33 Å
F ×2 at 0.8527 0.6239 0.0657; neighbours 1 C at 1.33 Å
Volume 228.9 Å³ per formula unit, formation energy -696 kcal/mol

---

CHF8O3SSb
Space group P2_1/c (No. 14), 60 atoms in the conventional cell
Cell: a = 8.591 Å, b = 9.407 Å, c = 10.473 Å, β = 108.86 °
Sb ×4 at 0.7567 0.6737 0.9240; neighbours 5 F at 1.85–1.90 Å, 1 O at 2.10 Å
H ×4 at 0.0750 0.0052 0.7887; neighbours 1 O at 0.99 Å
C ×4 at 0.3006 0.8252 0.0103; neighbours 3 F at 1.31 Å, 1 S at 1.85 Å
S ×4 at 0.0921 0.8075 0.8868; neighbours 3 O at 1.41–1.52 Å, 1 C at 1.85 Å
O ×4 at 0.0354 0.9608 0.8587; neighbours 1 H at 0.99 Å, 1 S at 1.52 Å
O ×4 at 0.9985 0.7504 0.9698; neighbours 1 S at 1.46 Å, 1 Sb at 2.10 Å
O ×4 at 0.0980 0.7307 0.7731; neighbours 1 S at 1.41 Å
F ×4 at 0.7036 0.8047 0.7840; neighbours 1 Sb at 1.86 Å
F ×4 at 0.7346 0.8120 0.0434; neighbours 1 Sb at 1.86 Å
F ×4 at 0.5461 0.6022 0.8825; neighbours 1 Sb at 1.85 Å
F ×4 at 0.8502 0.5490 0.0655; neighbours 1 Sb at 1.86 Å
F ×4 at 0.8140 0.5432 0.8087; neighbours 1 Sb at 1.90 Å
F ×4 at 0.3550 0.6989 0.0563; neighbours 1 C at 1.31 Å
F ×4 at 0.3929 0.8819 0.9449; neighbours 1 C at 1.32 Å
F ×4 at 0.2948 0.9084 0.1090; neighbours 1 C at 1.31 Å
Volume 200.2 Å³ per formula unit, formation energy -623 kcal/mol

---

TlH6C3S3O12F9
Space group C2/c (No. 15), 272 atoms in the conventional cell
Cell: a = 20.006 Å, b = 13.079 Å, c = 14.176 Å, β = 116.00 °
Tl ×8 at 0.6877 0.4748 0.3290; neighbours 6 O at 2.19–2.24 Å
H ×8 at 0.5969 0.5491 0.1267; neighbours 1 O at 0.98 Å
H ×8 at 0.0451 0.0496 0.1853; neighbours 1 O at 0.98 Å
H ×8 at 0.7836 0.4574 0.5386; neighbours 1 O at 0.98 Å
H ×8 at 0.8001 0.3608 0.4832; neighbours 1 O at 0.98 Å
H ×8 at 0.1935 0.7818 0.2595; neighbours 1 O at 0.99 Å
H ×8 at 0.6835 0.3549 0.1667; neighbours 1 O at 0.98 Å
C ×8 at 0.8908 0.5022 0.3322; neighbours 3 F at 1.32 Å, 1 S at 1.83 Å
C ×8 at 0.0352 0.7505 0.4200; neighbours 3 F at 1.32 Å, 1 S at 1.83 Å
C ×8 at 0.1137 0.2696 0.3806; neighbours 3 F at 1.32 Å, 1 S at 1.83 Å
S ×8 at 0.8082 0.5701 0.2384; neighbours 3 O at 1.44–1.47 Å, 1 C at 1.83 Å
S ×8 at 0.1185 0.8310 0.4656; neighbours 3 O at 1.44–1.47 Å, 1 C at 1.83 Å
S ×8 at 0.1140 0.1410 0.4322; neighbours 3 O at 1.43–1.48 Å, 1 C at 1.83 Å
O ×8 at 0.5904 0.5208 0.1863; neighbours 2 H at 0.98 Å, 1 Tl at 2.19 Å
O ×8 at 0.7867 0.4335 0.4748; neighbours 2 H at 0.98 Å, 1 Tl at 2.21 Å
O ×8 at 0.7091 0.3485 0.2434; neighbours 2 H at 0.98 Å, 1 Tl at 2.20 Å
O ×8 at 0.8360 0.6663 0.2219; neighbours 1 S at 1.44 Å
O ×8 at 0.7762 0.5033 0.1489; neighbours 1 S at 1.44 Å
O ×8 at 0.7619 0.5818 0.2947; neighbours 1 S at 1.47 Å, 1 Tl at 2.24 Å
O ×8 at 0.1186 0.8610 0.3656; neighbours 1 S at 1.47 Å, 1 Tl at 2.24 Å
O ×8 at 0.6044 0.4156 0.5189; neighbours 1 S at 1.44 Å
O ×8 at 0.1794 0.7655 0.5292; neighbours 1 S at 1.44 Å
O ×8 at 0.6820 0.5963 0.4321; neighbours 1 S at 1.48 Å, 1 Tl at 2.20 Å
O ×8 at 0.0476 0.0937 0.3561; neighbours 1 S at 1.43 Å
O ×8 at 0.1205 0.1562 0.5358; neighbours 1 S at 1.43 Å
F ×8 at 0.8715 0.4118 0.3542; neighbours 1 C at 1.32 Å
F ×8 at 0.9377 0.4892 0.2901; neighbours 1 C at 1.32 Å
F ×8 at 0.9238 0.5559 0.4198; neighbours 1 C at 1.32 Å
F ×8 at 0.9773 0.7995 0.3492; neighbours 1 C at 1.32 Å
F ×8 at 0.0226 0.7275 0.5017; neighbours 1 C at 1.32 Å
F ×8 at 0.0461 0.6651 0.3784; neighbours 1 C at 1.32 Å
F ×8 at 0.1139 0.2621 0.2873; neighbours 1 C at 1.33 Å
F ×8 at 0.0532 0.3191 0.3703; neighbours 1 C at 1.32 Å
F ×8 at 0.1732 0.3208 0.4449; neighbours 1 C at 1.32 Å
Volume 416.7 Å³ per formula unit, formation energy -1082 kcal/mol

---

VH17C4S4O20F12
Space group P1 (No. 1), 58 atoms in the conventional cell
Cell: a = 8.813 Å, b = 8.857 Å, c = 8.911 Å, α = 69.85 °, β = 84.65 °, γ = 76.23 °
V ×1 at 0.0002 0.0006 0.0001; neighbours 6 O at 1.98–2.01 Å
H ×1 at 0.8306 0.1856 0.7454; neighbours 1 O at 0.98 Å
H ×1 at 0.1709 0.8149 0.2533; neighbours 1 O at 0.98 Å
H ×1 at 0.0095 0.1527 0.6825; neighbours 1 O at 0.98 Å
H ×1 at 0.9923 0.8472 0.3174; neighbours 1 O at 0.98 Å
H ×1 at 0.1795 0.1519 0.0954; neighbours 1 O at 0.99 Å
H ×1 at 0.8210 0.8495 0.9044; neighbours 1 O at 0.98 Å
H ×1 at 0.2353 0.1556 0.9175; neighbours 1 O at 0.98 Å
H ×1 at 0.7658 0.8427 0.0828; neighbours 1 O at 0.99 Å
H ×1 at 0.8536 0.1743 0.1818; neighbours 1 O at 0.98 Å
H ×1 at 0.1470 0.8239 0.8213; neighbours 1 O at 0.98 Å
H ×1 at 0.7214 0.1697 0.0689; neighbours 1 O at 0.98 Å
H ×1 at 0.2795 0.8294 0.9338; neighbours 1 O at 0.98 Å
H ×1 at 0.4998 0.0006 0.5135; neighbours 1 O at 1.10 Å
H ×1 at 0.5881 0.9021 0.6909; neighbours 1 O at 0.99 Å
H ×1 at 0.4232 0.1034 0.3056; neighbours 1 O at 0.98 Å
H ×1 at 0.4395 0.0479 0.6856; neighbours 1 O at 0.99 Å
H ×1 at 0.5678 0.9588 0.3176; neighbours 1 O at 0.97 Å
C ×1 at 0.5769 0.5239 0.2169; neighbours 3 F at 1.32 Å, 1 S at 1.83 Å
C ×1 at 0.4186 0.4739 0.7783; neighbours 3 F at 1.32 Å, 1 S at 1.83 Å
C ×1 at 0.0651 0.4512 0.2917; neighbours 3 F at 1.33 Å, 1 S at 1.83 Å
C ×1 at 0.9314 0.5482 0.7105; neighbours 3 F at 1.32 Å, 1 S at 1.83 Å
S ×1 at 0.4965 0.7450 0.1741; neighbours 3 O at 1.44–1.46 Å, 1 C at 1.83 Å
S ×1 at 0.5049 0.2536 0.8228; neighbours 3 O at 1.44–1.46 Å, 1 C at 1.83 Å
S ×1 at 0.0919 0.2263 0.3629; neighbours 3 O at 1.44–1.46 Å, 1 C at 1.83 Å
S ×1 at 0.9070 0.7728 0.6379; neighbours 3 O at 1.44–1.46 Å, 1 C at 1.83 Å
O ×1 at 0.9402 0.1401 0.7772; neighbours 2 H at 0.98 Å, 1 V at 1.99 Å
O ×1 at 0.0609 0.8604 0.2224; neighbours 2 H at 0.98 Å, 1 V at 1.98 Å
O ×1 at 0.1538 0.1316 0.9998; neighbours 2 H at 0.98 Å, 1 V at 1.98 Å
O ×1 at 0.8465 0.8699 0.9998; neighbours 2 H at 0.98 Å, 1 V at 1.98 Å
O ×1 at 0.8328 0.1426 0.0922; neighbours 2 H at 0.98 Å, 1 V at 2.01 Å
O ×1 at 0.1682 0.8586 0.9086; neighbours 2 H at 0.98 Å, 1 V at 2.01 Å
O ×1 at 0.3631 0.7554 0.2792; neighbours 1 S at 1.44 Å
O ×1 at 0.6379 0.2449 0.7171; neighbours 1 S at 1.44 Å
O ×1 at 0.4632 0.8058 0.0051; neighbours 1 S at 1.45 Å
O ×1 at 0.5378 0.1950 0.9914; neighbours 1 S at 1.44 Å
O ×1 at 0.6235 0.8028 0.2145; neighbours 1 S at 1.46 Å
O ×1 at 0.3801 0.1912 0.7833; neighbours 1 S at 1.46 Å
O ×1 at 0.9444 0.1979 0.3356; neighbours 1 S at 1.44 Å
O ×1 at 0.0539 0.7998 0.6686; neighbours 1 S at 1.44 Å
O ×1 at 0.1354 0.1749 0.5280; neighbours 1 S at 1.44 Å
O ×1 at 0.8659 0.8237 0.4724; neighbours 1 S at 1.44 Å
O ×1 at 0.2194 0.1765 0.2612; neighbours 1 S at 1.46 Å
O ×1 at 0.7779 0.8248 0.7377; neighbours 1 S at 1.46 Å
O ×1 at 0.4837 0.9566 0.6442; neighbours 3 H at 0.99–1.10 Å
O ×1 at 0.5241 0.0501 0.3571; neighbours 2 H at 0.97 Å
F ×1 at 0.7066 0.5027 0.1300; neighbours 1 C at 1.33 Å
F ×1 at 0.2895 0.4920 0.8665; neighbours 1 C at 1.33 Å
F ×1 at 0.6101 0.4499 0.3698; neighbours 1 C at 1.32 Å
F ×1 at 0.3835 0.5455 0.6256; neighbours 1 C at 1.32 Å
F ×1 at 0.4747 0.4559 0.1776; neighbours 1 C at 1.33 Å
F ×1 at 0.5181 0.5467 0.8150; neighbours 1 C at 1.33 Å
F ×1 at 0.9349 0.5193 0.3529; neighbours 1 C at 1.33 Å
F ×1 at 0.0609 0.4786 0.6498; neighbours 1 C at 1.33 Å
F ×1 at 0.0557 0.5091 0.1336; neighbours 1 C at 1.33 Å
F ×1 at 0.9404 0.4912 0.8686; neighbours 1 C at 1.33 Å
F ×1 at 0.1852 0.4924 0.3346; neighbours 1 C at 1.33 Å
F ×1 at 0.8103 0.5083 0.6677; neighbours 1 C at 1.32 Å
Volume 634.2 Å³ per formula unit, formation energy -1893 kcal/mol